Crystal structures (computed, ±0.03 eV per atom)

### Rb2CuEuCl6
Space group Fm-3m (No. 225), 40 atoms in the conventional cell
Cell: a = 10.325 Å
Rb ×8 at 0.7500 0.2500 0.7500
Eu ×4 at 0.5000 0.0000 0.0000
Cu ×4 at 0.5000 0.0000 0.5000
Cl ×24 at 0.7562 0.0000 0.0000
Volume 275.1 Å³ per formula unit, formation energy -20.15 eV per formula unit

### K2CuCl2F2
Space group I4/mmm (No. 139), 14 atoms in the conventional cell
Cell: a = 5.052 Å, c = 12.343 Å
K ×4 at 0.0000 0.0000 0.3503
Cu ×2 at 0.0000 0.0000 0.0000
Cl ×4 at 0.0000 0.5000 0.0000
F ×4 at 0.0000 0.0000 0.1498
Volume 157.5 Å³ per formula unit, formation energy -13.99 eV per formula unit

* * *

Crystal structure (±0.7 kcal/mol per atom)

Cu3Fe8Te12Cl10O32
Space group Pmm2 (No. 25), 65 atoms in the conventional cell
Cell: a = 9.939 Å, b = 20.569 Å, c = 4.990 Å
Fe ×4 at 0.8303 0.2687 0.2516; neighbours 6 O at 1.93–2.13 Å
Fe ×4 at 0.6726 0.2235 0.7580; neighbours 6 O at 1.90–2.16 Å
Cu ×1 at 0.5000 0.5000 0.0631; neighbours 4 Cl at 2.31–2.34 Å, 1 Cu at 2.45 Å
Cu ×1 at 0.0000 0.0000 0.7361; neighbours 4 Cl at 2.15–2.87 Å
Cu ×1 at 0.5000 0.5000 0.5548; neighbours 4 Cl at 2.31–2.41 Å, 1 Cu at 2.45 Å
Te ×2 at 0.5000 0.3116 0.2990; neighbours 3 O at 1.87–1.92 Å
Te ×2 at 0.0000 0.1790 0.7165; neighbours 3 O at 1.88–1.99 Å, 1 Cl at 2.76 Å
Te ×4 at 0.8250 0.3869 0.7540; neighbours 3 O at 1.84–1.93 Å
Te ×4 at 0.6762 0.1060 0.2535; neighbours 3 O at 1.84–1.94 Å
Cl ×1 at 0.0000 0.5000 0.9225
Cl ×1 at 0.5000 0.0000 0.0704
Cl ×2 at 0.3009 0.5000 0.3149; neighbours 2 Cu at 2.31–2.34 Å
Cl ×2 at 0.2155 0.0000 0.7103; neighbours 1 Cu at 2.15 Å
Cl ×2 at 0.5000 0.4033 0.8271; neighbours 2 Cu at 2.31–2.41 Å
Cl ×2 at 0.0000 0.0962 0.1527; neighbours 1 Te at 2.76 Å, 1 Cu at 2.87 Å
O ×4 at 0.7472 0.3121 0.5789; neighbours 1 Te at 1.93 Å, 2 Fe at 2.04–2.16 Å
O ×4 at 0.7510 0.1825 0.4275; neighbours 1 Te at 1.94 Å, 2 Fe at 2.01–2.13 Å
O ×2 at 0.0000 0.3669 0.6102; neighbours 2 Te at 1.93 Å
O ×2 at 0.5000 0.1265 0.3969; neighbours 2 Te at 1.94 Å
O ×2 at 0.5000 0.2504 0.5898; neighbours 1 Te at 1.92 Å, 2 Fe at 1.99 Å
O ×2 at 0.0000 0.2438 0.4216; neighbours 2 Fe at 1.96 Å, 1 Te at 1.99 Å
O ×4 at 0.6366 0.2713 0.1007; neighbours 1 Te at 1.87 Å, 2 Fe at 2.01–2.07 Å
O ×4 at 0.8638 0.2236 0.9038; neighbours 1 Te at 1.88 Å, 2 Fe at 2.00–2.04 Å
O ×4 at 0.8526 0.3536 0.0909; neighbours 1 Te at 1.84 Å, 1 Fe at 1.93 Å
O ×4 at 0.6460 0.1411 0.9193; neighbours 1 Te at 1.84 Å, 1 Fe at 1.90 Å
Volume 1020.3 Å³ per formula unit, formation energy -1843 kcal/mol